Relaxed crystal structure (computed, from a machine-learned potential, ±3 kJ/mol per atom)

### MgCr2O4
Space group Amm2 (No. 38), 14 atoms in the conventional cell
Cell: a = 2.926 Å, b = 6.301 Å, c = 8.130 Å
Mg ×2 at 0.0000 0.5000 0.7958; neighbours 4 O at 1.90–2.02 Å
Cr ×2 at 0.5000 0.5000 0.0825; neighbours 5 O at 1.87–2.00 Å
Cr ×2 at 0.0000 0.5000 0.4722; neighbours 6 O at 1.95–2.04 Å
O ×2 at 0.5000 0.5000 0.6466; neighbours 2 Mg at 1.90 Å, 2 Cr at 2.04 Å
O ×2 at 0.5000 0.5000 0.3127; neighbours 3 Cr at 1.87–1.95 Å
O ×4 at 0.0000 0.3132 0.9980; neighbours 3 Cr at 1.98–2.00 Å, 1 Mg at 2.02 Å
Volume 75.0 Å³ per formula unit, formation energy -1488 kJ/mol

* * *

Relaxed crystal structures (±0.05 eV/atom)

### Li3CoO2F
Space group P-1 (No. 2), 14 atoms in the conventional cell
Cell: a = 5.256 Å, b = 5.311 Å, c = 5.622 Å, α = 86.07 °, β = 63.03 °, γ = 81.86 °
Li ×2 at 0.7691 0.1134 0.6160; neighbours 3 O at 1.90–1.99 Å, 1 F at 2.20 Å
Li ×2 at 0.1762 0.1581 0.0135; neighbours 2 O at 1.87–1.89 Å, 2 F at 1.88–2.01 Å
Li ×2 at 0.0242 0.4122 0.7014; neighbours 1 F at 1.86 Å, 3 O at 1.92–2.01 Å
Co ×2 at 0.5170 0.6496 0.6860; neighbours 3 O at 1.94–1.98 Å, 1 F at 2.03 Å
O ×2 at 0.1253 0.2492 0.3524; neighbours 5 Li at 1.89–2.01 Å, 1 Co at 1.94 Å
O ×2 at 0.4093 0.3104 0.6926; neighbours 3 Li at 1.87–2.00 Å, 2 Co at 1.96–1.98 Å
F ×2 at 0.8114 0.1979 0.9732; neighbours 4 Li at 1.86–2.20 Å, 1 Co at 2.03 Å
Volume 69.2 Å³ per formula unit, formation energy −2.043 eV/atom

### Tm3PbC
Space group Pm-3m (No. 221), 5 atoms in the conventional cell
Cell: a = 4.780 Å
Tm ×3 at 0.0000 0.5000 0.0000; neighbours 2 C at 2.39 Å, 4 Pb at 3.38 Å, 8 Tm at 3.38 Å
Pb ×1 at 0.5000 0.5000 0.5000; neighbours 12 Tm at 3.38 Å
C ×1 at 0.0000 0.0000 0.0000; neighbours 6 Tm at 2.39 Å
Volume 109.2 Å³ per formula unit, formation energy −0.744 eV/atom
Same arrangement of atoms: Lu3InC, La3InN, Ca3PbO, Pt3PbC

### Tl2LaP2S7
Space group P-1 (No. 2), 24 atoms in the conventional cell
Cell: a = 6.670 Å, b = 9.167 Å, c = 10.704 Å, α = 72.78 °, β = 74.21 °, γ = 89.44 °
La ×2 at 0.3910 0.1626 0.3025; neighbours 8 S at 2.90–3.14 Å
Tl ×2 at 0.0246 0.2534 0.9850; neighbours 8 S at 3.22–3.58 Å
Tl ×2 at 0.3195 0.6733 0.3741; neighbours 7 S at 3.10–3.53 Å
P ×2 at 0.4494 0.5380 0.0906; neighbours 3 S at 2.00–2.03 Å, 1 P at 2.19 Å
P ×2 at 0.1605 0.0737 0.6659; neighbours 4 S at 2.02–2.06 Å
S ×2 at 0.5343 0.2333 0.9847; neighbours 1 P at 2.00 Å, 1 La at 3.14 Å, 3 Tl at 3.28–3.53 Å
S ×2 at 0.2094 0.2839 0.5261; neighbours 1 P at 2.02 Å, 1 La at 2.90 Å, 2 Tl at 3.45 Å
S ×2 at 0.3499 0.5435 0.7974; neighbours 1 P at 2.03 Å, 1 La at 2.96 Å, 2 Tl at 3.22–3.47 Å
S ×2 at 0.8392 0.5657 0.8077; neighbours 1 P at 2.02 Å, 1 La at 3.02 Å, 2 Tl at 3.36–3.43 Å
S ×2 at 0.3398 0.0615 0.7940; neighbours 1 P at 2.03 Å, 1 La at 2.95 Å, 3 Tl at 3.10–3.58 Å
S ×2 at 0.8590 0.0359 0.7836; neighbours 1 P at 2.03 Å, 1 La at 2.97 Å, 2 Tl at 3.12–3.30 Å
S ×2 at 0.7631 0.0938 0.4281; neighbours 1 P at 2.06 Å, 2 La at 3.05–3.11 Å, 1 Tl at 3.37 Å
Volume 299.9 Å³ per formula unit, formation energy −0.888 eV/atom

### Rb2LiC3S3O9F9
Space group P2_1/c (No. 14), 108 atoms in the conventional cell
Cell: a = 5.218 Å, b = 15.976 Å, c = 20.252 Å, β = 104.53 °
Rb ×4 at 0.9538 0.3726 0.4900; neighbours 10 O at 2.82–3.67 Å
Rb ×4 at 0.3385 0.8342 0.2162; neighbours 7 O at 2.82–3.66 Å, 2 F at 3.08–3.59 Å
Li ×4 at 0.5452 0.2291 0.0810; neighbours 4 O at 1.90–1.94 Å
C ×4 at 0.0614 0.0911 0.6117; neighbours 3 F at 1.32 Å, 1 S at 1.83 Å
C ×4 at 0.7104 0.6310 0.1005; neighbours 3 F at 1.32 Å, 1 S at 1.83 Å
C ×4 at 0.1678 0.5463 0.3093; neighbours 3 F at 1.32 Å, 1 S at 1.83 Å
S ×4 at 0.6390 0.7419 0.0820; neighbours 3 O at 1.44 Å, 1 C at 1.83 Å
S ×4 at 0.6043 0.0266 0.1072; neighbours 3 O at 1.44 Å, 1 C at 1.83 Å
S ×4 at 0.8920 0.6987 0.8567; neighbours 3 O at 1.44 Å, 1 C at 1.83 Å
O ×4 at 0.0663 0.1938 0.7107; neighbours 1 S at 1.44 Å, 2 Rb at 2.90–3.12 Å
O ×4 at 0.6407 0.7506 0.5106; neighbours 1 S at 1.45 Å, 1 Li at 1.90 Å, 2 Rb at 2.89–3.67 Å
O ×4 at 0.8515 0.7867 0.1272; neighbours 1 S at 1.44 Å, 3 Rb at 2.82–3.66 Å
O ×4 at 0.2273 0.4948 0.4336; neighbours 1 S at 1.44 Å, 2 Rb at 2.82–2.92 Å
O ×4 at 0.5027 0.8909 0.9139; neighbours 1 S at 1.45 Å, 1 Li at 1.94 Å, 2 Rb at 3.02–3.45 Å
O ×4 at 0.4140 0.5317 0.6210; neighbours 1 S at 1.44 Å, 2 Rb at 2.97 Å
O ×4 at 0.9140 0.2534 0.0942; neighbours 1 S at 1.45 Å, 1 Li at 1.92 Å, 1 Rb at 2.96 Å
O ×4 at 0.6183 0.2464 0.9053; neighbours 1 S at 1.44 Å, 2 Rb at 2.84 Å
O ×4 at 0.3796 0.2828 0.1428; neighbours 1 S at 1.45 Å, 1 Li at 1.90 Å, 1 Rb at 2.98 Å
F ×4 at 0.2436 0.0424 0.6514; neighbours 1 C at 1.33 Å, 1 Rb at 3.59 Å
F ×4 at 0.0505 0.1119 0.4063; neighbours 1 C at 1.32 Å
F ×4 at 0.7007 0.6144 0.1642; neighbours 1 C at 1.33 Å
F ×4 at 0.1772 0.5646 0.8857; neighbours 1 C at 1.33 Å
F ×4 at 0.0835 0.4141 0.0483; neighbours 1 C at 1.32 Å
F ×4 at 0.5324 0.9158 0.5582; neighbours 1 C at 1.32 Å
F ×4 at 0.9357 0.9741 0.2183; neighbours 1 C at 1.34 Å, 1 Rb at 3.08 Å
F ×4 at 0.9722 0.9041 0.8157; neighbours 1 C at 1.32 Å
F ×4 at 0.2943 0.9182 0.7674; neighbours 1 C at 1.33 Å
Volume 408.5 Å³ per formula unit, formation energy −1.802 eV/atom